Crystal structure (computed, machine-learned potential, ±0.03 eV per atom)

Ca4CrFe3O10
Space group P2_1/c (No. 14), 36 atoms in the conventional cell
Cell: a = 5.570 Å, b = 5.394 Å, c = 15.624 Å, β = 110.81 °
Ca ×4 at 0.1290 0.9778 0.6072; neighbours 8 O at 2.31–2.99 Å
Ca ×4 at 0.5840 0.0228 0.1074; neighbours 8 O at 2.32–3.03 Å
Cr ×2 at 0.0000 0.5000 0.5000; neighbours 6 O at 1.95–2.04 Å
Fe ×4 at 0.1833 0.4465 0.7486; neighbours 4 O at 1.83–1.91 Å
Fe ×2 at 0.5000 0.5000 0.0000; neighbours 6 O at 1.96–2.13 Å
O ×4 at 0.2186 0.7644 0.4834; neighbours 1 Cr at 1.95 Å, 1 Fe at 1.96 Å, 4 Ca at 2.40–2.74 Å
O ×4 at 0.2479 0.2346 0.9831; neighbours 1 Fe at 1.96 Å, 1 Cr at 1.96 Å, 4 Ca at 2.40–2.74 Å
O ×4 at 0.2069 0.5244 0.6368; neighbours 1 Fe at 1.85 Å, 1 Cr at 2.04 Å, 3 Ca at 2.32–2.99 Å
O ×4 at 0.5661 0.4713 0.1422; neighbours 2 Fe at 1.83–2.13 Å, 3 Ca at 2.31–3.03 Å
O ×4 at 0.1254 0.0969 0.7501; neighbours 2 Fe at 1.91 Å, 2 Ca at 2.33 Å
Volume 219.4 Å³ per formula unit, formation energy -45.84 eV per formula unit